Crystal structures (computed, ±0.05 eV/atom)

BaSrLuBiO6
Space group Pc (No. 7), 20 atoms in the conventional cell
Cell: a = 5.930 Å, b = 5.946 Å, c = 10.250 Å, β = 125.23 °
Ba ×2 at 0.7528 0.7379 0.2505; neighbours 12 O at 2.66–3.32 Å
Sr ×2 at 0.2408 0.7847 0.7500; neighbours 9 O at 2.57–3.32 Å
Lu ×2 at 0.5002 0.2539 0.0007; neighbours 6 O at 2.18–2.19 Å
Bi ×2 at 0.9994 0.2523 0.4995; neighbours 6 O at 2.08 Å
O ×2 at 0.2373 0.4593 0.4594; neighbours 1 Bi at 2.08 Å, 1 Lu at 2.18 Å, 1 Sr at 2.60 Å, 2 Ba at 2.91–3.02 Å
O ×2 at 0.7671 0.0246 0.5305; neighbours 1 Bi at 2.08 Å, 1 Lu at 2.19 Å, 2 Ba at 2.70–3.30 Å, 2 Sr at 2.77–2.99 Å
O ×2 at 0.2985 0.2302 0.7440; neighbours 1 Bi at 2.08 Å, 1 Lu at 2.18 Å, 2 Ba at 2.66–3.28 Å, 2 Sr at 2.68–3.32 Å
O ×2 at 0.6778 0.2592 0.2568; neighbours 1 Bi at 2.09 Å, 1 Lu at 2.19 Å, 1 Sr at 2.57 Å, 2 Ba at 2.89–3.14 Å
O ×2 at 0.1924 0.9852 0.4684; neighbours 1 Bi at 2.09 Å, 1 Lu at 2.18 Å, 2 Ba at 2.69–3.32 Å, 2 Sr at 2.78–2.98 Å
O ×2 at 0.8337 0.5294 0.5401; neighbours 1 Bi at 2.08 Å, 1 Lu at 2.19 Å, 1 Sr at 2.60 Å, 2 Ba at 2.93–2.99 Å
Volume 147.6 Å³ per formula unit, formation energy -2.728 eV/atom

BaMg6Bi
Space group P1 (No. 1), 16 atoms in the conventional cell
Cell: a = 5.129 Å, b = 6.123 Å, c = 14.862 Å, α = 97.62 °, β = 94.44 °, γ = 90.39 °
Ba ×1 at 0.5486 0.0297 0.2103; neighbours 2 Bi at 3.34–3.39 Å, 13 Mg at 3.50–4.24 Å, 2 Ba at 5.13 Å
Ba ×1 at 0.4397 0.6265 0.7014; neighbours 2 Bi at 3.55 Å, 13 Mg at 3.57–4.38 Å, 2 Ba at 5.13 Å
Mg ×1 at 0.5613 0.8103 0.4218; neighbours 7 Mg at 2.98–3.37 Å, 1 Bi at 3.01 Å, 1 Ba at 3.58 Å
Mg ×1 at 0.5705 0.3325 0.4434; neighbours 6 Mg at 2.98–3.20 Å, 1 Bi at 2.99 Å, 2 Ba at 3.70–4.12 Å
Mg ×1 at 0.0086 0.2176 0.0499; neighbours 6 Mg at 2.99–3.34 Å, 2 Bi at 3.13–3.18 Å, 2 Ba at 3.76–3.80 Å
Mg ×1 at 0.0120 0.7355 0.0649; neighbours 6 Mg at 2.99–3.34 Å, 2 Bi at 3.10 Å, 2 Ba at 3.66 Å
Mg ×1 at 0.0587 0.0721 0.3822; neighbours 8 Mg at 3.07–3.48 Å, 1 Bi at 3.18 Å, 2 Ba at 3.50–3.71 Å
Mg ×1 at 0.0822 0.5416 0.2805; neighbours 4 Mg at 3.07–3.43 Å, 1 Bi at 3.44 Å, 4 Ba at 4.03–4.24 Å
Mg ×1 at 0.4813 0.2115 0.9071; neighbours 8 Mg at 3.03–3.34 Å, 1 Bi at 3.34 Å, 2 Ba at 4.22–4.38 Å
Mg ×1 at 0.4864 0.7238 0.9445; neighbours 1 Bi at 3.06 Å, 8 Mg at 3.11–3.26 Å, 2 Ba at 3.57–4.13 Å
Mg ×1 at 0.0633 0.6149 0.4885; neighbours 7 Mg at 3.00–3.48 Å, 1 Bi at 3.30 Å, 1 Ba at 3.57 Å
Mg ×1 at 0.8819 0.1310 0.6822; neighbours 2 Bi at 2.90–3.03 Å, 2 Mg at 3.07–3.12 Å, 4 Ba at 3.79–4.25 Å
Mg ×1 at 0.9709 0.4410 0.8623; neighbours 9 Mg at 2.99–3.29 Å, 2 Ba at 3.77–3.79 Å
Mg ×1 at 0.9700 0.9303 0.8646; neighbours 9 Mg at 2.99–3.34 Å, 2 Ba at 3.80–3.86 Å
Bi ×1 at 0.5205 0.4944 0.1157; neighbours 7 Mg at 3.06–3.44 Å, 2 Ba at 3.34–3.39 Å
Bi ×1 at 0.3440 0.0874 0.5806; neighbours 6 Mg at 2.90–3.30 Å, 2 Ba at 3.55 Å
Volume 230.6 Å³ per formula unit, formation energy -0.111 eV/atom

BaMg2Bi2
Space group P-3m1 (No. 164), 5 atoms in the conventional cell
Cell: a = 4.835 Å, c = 8.170 Å
Ba ×1 at 0.0000 0.0000 0.5000; neighbours 6 Bi at 3.53 Å, 6 Mg at 4.15 Å, 6 Ba at 4.84 Å
Mg ×2 at 0.6667 0.3333 0.8759; neighbours 4 Bi at 2.94 Å, 3 Mg at 3.45 Å, 3 Ba at 4.15 Å
Bi ×2 at 0.3333 0.6667 0.7641; neighbours 4 Mg at 2.94 Å, 3 Ba at 3.53 Å
Volume 165.4 Å³ per formula unit, formation energy -0.795 eV/atom

Ba2MgBi2O6
Space group P1 (No. 1), 11 atoms in the conventional cell
Cell: a = 5.875 Å, b = 5.914 Å, c = 7.318 Å, α = 70.08 °, β = 68.35 °, γ = 62.15 °
Ba ×1 at 0.6768 0.7937 0.7339; neighbours 9 O at 2.57–3.44 Å
Ba ×1 at 0.2765 0.3266 0.0467; neighbours 7 O at 2.51–3.34 Å
Mg ×1 at 0.0219 0.1787 0.5952; neighbours 5 O at 1.95–2.24 Å
Bi ×1 at 0.9608 0.9116 0.1880; neighbours 3 O at 2.04–2.06 Å
Bi ×1 at 0.4161 0.5150 0.5293; neighbours 5 O at 2.07–2.83 Å
O ×1 at 0.2540 0.2409 0.6986; neighbours 1 Mg at 2.00 Å, 1 Bi at 2.07 Å, 3 Ba at 2.66–3.44 Å
O ×1 at 0.9067 0.1214 0.3839; neighbours 2 Bi at 2.05–2.83 Å, 1 Mg at 2.08 Å, 2 Ba at 2.94–2.96 Å
O ×1 at 0.0201 0.5555 0.3828; neighbours 2 Bi at 2.06–2.79 Å, 1 Mg at 2.24 Å, 2 Ba at 2.79–2.94 Å
O ×1 at 0.1496 0.7792 0.7257; neighbours 1 Mg at 2.10 Å, 1 Bi at 2.13 Å, 3 Ba at 2.72–3.16 Å
O ×1 at 0.3587 0.8288 0.0857; neighbours 1 Bi at 2.04 Å, 3 Ba at 2.57–3.34 Å
O ×1 at 0.6567 0.3422 0.7447; neighbours 1 Mg at 1.95 Å, 1 Bi at 2.17 Å, 3 Ba at 2.51–3.22 Å
Volume 204.5 Å³ per formula unit, formation energy -2.121 eV/atom

Crystal structures (±0.7 kcal/mol per atom)

### Ba2MgBi2O6
Space group P1 (No. 1), 11 atoms in the conventional cell
Cell: a = 5.899 Å, b = 6.074 Å, c = 7.076 Å, α = 69.15 °, β = 66.35 °, γ = 61.91 °
Ba ×1 at 0.8202 0.8287 0.5416; neighbours 6 O at 2.58–2.71 Å
Ba ×1 at 0.2841 0.2618 0.1829; neighbours 9 O at 2.68–3.48 Å
Mg ×1 at 0.6636 0.6111 0.0688; neighbours 5 O at 2.05–2.18 Å
Bi ×1 at 0.0031 0.9726 0.0100; neighbours 4 O at 2.11–2.64 Å
Bi ×1 at 0.4358 0.4612 0.6584; neighbours 3 O at 2.04–2.08 Å
O ×1 at 0.0529 0.6093 0.8571; neighbours 2 Bi at 2.08–2.64 Å, 1 Mg at 2.18 Å, 2 Ba at 2.69–2.82 Å
O ×1 at 0.6152 0.5041 0.8319; neighbours 1 Bi at 2.05 Å, 1 Mg at 2.16 Å, 2 Ba at 2.63–2.89 Å
O ×1 at 0.4807 0.0970 0.8227; neighbours 1 Bi at 2.04 Å, 2 Ba at 2.58–2.68 Å
O ×1 at 0.8162 0.2400 0.2205; neighbours 1 Mg at 2.05 Å, 1 Bi at 2.19 Å, 3 Ba at 2.71–3.19 Å
O ×1 at 0.7092 0.8189 0.2155; neighbours 1 Mg at 2.05 Å, 1 Bi at 2.13 Å, 3 Ba at 2.67–3.48 Å
O ×1 at 0.2545 0.7205 0.2053; neighbours 1 Mg at 2.07 Å, 1 Bi at 2.11 Å, 3 Ba at 2.70–3.32 Å
Volume 200.4 Å³ per formula unit, formation energy -541 kcal/mol

### Ba2MgBi2O6
Space group P1 (No. 1), 11 atoms in the conventional cell
Cell: a = 6.169 Å, b = 6.420 Å, c = 6.602 Å, α = 106.73 °, β = 91.13 °, γ = 114.61 °
Ba ×1 at 0.6952 0.4136 0.8452; neighbours 7 O at 2.52–3.33 Å
Ba ×1 at 0.4831 0.9176 0.2379; neighbours 6 O at 2.46–3.39 Å
Mg ×1 at 0.9977 0.9573 0.4877; neighbours 4 O at 1.95–2.00 Å
Bi ×1 at 0.2263 0.4899 0.5940; neighbours 3 O at 2.02–2.12 Å
Bi ×1 at 0.0349 0.0662 0.0091; neighbours 3 O at 2.02–2.15 Å
O ×1 at 0.8945 0.8084 0.1776; neighbours 1 Mg at 1.96 Å, 1 Bi at 2.15 Å, 3 Ba at 2.62–3.39 Å
O ×1 at 0.7256 0.1014 0.9893; neighbours 1 Bi at 2.02 Å, 2 Ba at 2.46–2.52 Å
O ×1 at 0.9550 0.8031 0.7092; neighbours 1 Mg at 1.95 Å, 1 Bi at 2.09 Å, 1 Ba at 2.76 Å
O ×1 at 0.2736 0.5239 0.9079; neighbours 1 Bi at 2.02 Å, 3 Ba at 2.61–3.33 Å
O ×1 at 0.3334 0.2069 0.5097; neighbours 1 Mg at 1.99 Å, 1 Bi at 2.12 Å, 2 Ba at 2.66–2.70 Å
O ×1 at 0.8806 0.2116 0.5324; neighbours 1 Mg at 2.00 Å, 1 Bi at 2.07 Å, 2 Ba at 2.65–2.68 Å
Volume 224.7 Å³ per formula unit, formation energy -542 kcal/mol

### Ba5MgBi3O11
Space group P1 (No. 1), 20 atoms in the conventional cell
Cell: a = 5.777 Å, b = 7.126 Å, c = 9.889 Å, α = 74.83 °, β = 88.86 °, γ = 66.22 °
Ba ×1 at 0.6712 0.9506 0.7517; neighbours 8 O at 2.63–3.16 Å
Ba ×1 at 0.6373 0.0027 0.1415; neighbours 8 O at 2.60–3.11 Å
Ba ×1 at 0.0952 0.0510 0.4469; neighbours 7 O at 2.50–3.14 Å
Ba ×1 at 0.3975 0.5068 0.7919; neighbours 8 O at 2.67–3.03 Å
Ba ×1 at 0.3946 0.4864 0.3250; neighbours 7 O at 2.63–3.10 Å
Mg ×1 at 0.0129 0.2356 0.7612; neighbours 5 O at 1.98–2.09 Å
Bi ×1 at 0.2193 0.8685 0.9928; neighbours 6 O at 2.12–2.89 Å
Bi ×1 at 0.9469 0.4115 0.0318; neighbours 5 O at 2.10–2.89 Å
Bi ×1 at 0.7991 0.6492 0.4962; neighbours 4 O at 2.04–2.27 Å
O ×1 at 0.8231 0.1321 0.9100; neighbours 1 Mg at 1.98 Å, 2 Bi at 2.29–2.89 Å, 3 Ba at 2.62–2.78 Å
O ×1 at 0.3024 0.1377 0.9116; neighbours 1 Mg at 2.03 Å, 2 Bi at 2.12–2.71 Å, 3 Ba at 2.71–2.85 Å
O ×1 at 0.6655 0.7239 0.0102; neighbours 2 Bi at 2.12–2.35 Å, 2 Ba at 2.60–2.65 Å
O ×1 at 0.2131 0.9533 0.7059; neighbours 1 Mg at 2.09 Å, 4 Ba at 2.50–3.16 Å, 1 Bi at 2.74 Å
O ×1 at 0.7597 0.3544 0.5921; neighbours 1 Mg at 2.00 Å, 1 Bi at 2.17 Å, 4 Ba at 2.93–3.13 Å
O ×1 at 0.9104 0.5276 0.8053; neighbours 1 Mg at 2.08 Å, 1 Bi at 2.16 Å, 3 Ba at 2.67–3.03 Å
O ×1 at 0.2870 0.4280 0.0833; neighbours 2 Bi at 2.10–2.89 Å, 3 Ba at 2.66–2.90 Å
O ×1 at 0.6211 0.0118 0.4277; neighbours 1 Bi at 2.27 Å, 5 Ba at 2.85–3.12 Å
O ×1 at 0.1610 0.6174 0.5354; neighbours 1 Bi at 2.04 Å, 3 Ba at 2.63–2.85 Å
O ×1 at 0.8758 0.5491 0.3188; neighbours 1 Bi at 2.04 Å, 4 Ba at 2.85–3.14 Å
O ×1 at 0.2068 0.9004 0.2035; neighbours 1 Bi at 2.15 Å, 4 Ba at 2.63–3.11 Å
Volume 357.9 Å³ per formula unit, formation energy -1019 kcal/mol